Relaxed crystal structure (computed, ±0.03 eV per atom)

K2SiF6
Space group P6_3mc (No. 186), 18 atoms in the conventional cell
Cell: a = 5.558 Å, c = 9.088 Å
K ×2 at 0.0000 0.0000 0.8132; neighbours 12 F at 2.79–3.03 Å
K ×2 at 0.6667 0.3333 0.0932; neighbours 12 F at 2.76–2.84 Å
Si ×2 at 0.3333 0.6667 0.9754; neighbours 6 F at 1.68 Å
F ×6 at 0.4757 0.5243 0.8669; neighbours 1 Si at 1.69 Å, 4 K at 2.76–2.84 Å
F ×6 at 0.8114 0.1886 0.5795; neighbours 1 Si at 1.68 Å, 4 K at 2.79–3.03 Å
Volume 121.6 Å³ per formula unit, formation energy -31.01 eV per formula unit


Relaxed crystal structures (±0.05 eV/atom)

### CdP2O6
Space group C2/c (No. 15), 72 atoms in the conventional cell
Cell: a = 12.379 Å, b = 8.607 Å, c = 10.386 Å, β = 119.70 °
Cd ×4 at 0.5000 0.4642 0.7500
Cd ×4 at 0.2500 0.7500 0.0000
P ×8 at 0.5088 0.7699 0.9778
P ×8 at 0.3109 0.9991 0.8092
O ×8 at 0.5511 0.6368 0.9261
O ×8 at 0.9588 0.2417 0.0814
O ×8 at 0.3814 0.1067 0.9513
O ×8 at 0.4082 0.8640 0.8365
O ×8 at 0.2815 0.0786 0.6713
O ×8 at 0.2058 0.9286 0.8222
Volume 120.2 Å³ per formula unit, formation energy -2.290 eV/atom

### Li3Fe9O5F11
Space group P1 (No. 1), 28 atoms in the conventional cell
Cell: a = 6.022 Å, b = 6.098 Å, c = 9.999 Å, α = 74.96 °, β = 73.99 °, γ = 61.47 °
Li ×1 at 0.2006 0.1723 0.4263
Li ×1 at 0.9941 0.0050 0.9960
Li ×1 at 0.8154 0.8168 0.5795
Fe ×1 at 0.9973 0.5002 0.9960
Fe ×1 at 0.2490 0.7258 0.2548
Fe ×1 at 0.2431 0.2540 0.7489
Fe ×1 at 0.7337 0.2592 0.2648
Fe ×1 at 0.2777 0.7481 0.7431
Fe ×1 at 0.4923 0.9903 0.9917
Fe ×1 at 0.7532 0.2766 0.7429
Fe ×1 at 0.7677 0.7282 0.2565
Fe ×1 at 0.4869 0.5284 0.9899
O ×1 at 0.1109 0.6478 0.1199
O ×1 at 0.6233 0.6224 0.1279
O ×1 at 0.3756 0.3696 0.8782
O ×1 at 0.3427 0.9042 0.8726
O ×1 at 0.8625 0.3654 0.8861
F ×1 at 0.0951 0.1189 0.1327
F ×1 at 0.1283 0.1134 0.6210
F ×1 at 0.1318 0.6139 0.6429
F ×1 at 0.3822 0.3620 0.3673
F ×1 at 0.6342 0.1055 0.1209
F ×1 at 0.3911 0.8666 0.3552
F ×1 at 0.6289 0.1302 0.6391
F ×1 at 0.8931 0.3706 0.3686
F ×1 at 0.6358 0.6290 0.6239
F ×1 at 0.8765 0.8880 0.3772
F ×1 at 0.8770 0.8876 0.8761
Volume 306.5 Å³ per formula unit, formation energy -2.147 eV/atom

### Ba4VN4
Space group P-1 (No. 2), 18 atoms in the conventional cell
Cell: a = 6.627 Å, b = 7.145 Å, c = 9.783 Å, α = 69.70 °, β = 75.40 °, γ = 69.62 °
Ba ×2 at 0.3873 0.1955 0.8497
Ba ×2 at 0.8246 0.3213 0.9719
Ba ×2 at 0.6001 0.1988 0.3406
Ba ×2 at 0.0868 0.7383 0.4452
V ×2 at 0.1747 0.1845 0.2191
N ×2 at 0.2486 0.0503 0.4052
N ×2 at 0.1224 0.9940 0.1564
N ×2 at 0.4143 0.2591 0.0995
N ×2 at 0.0626 0.5905 0.7791
Volume 201.3 Å³ per formula unit, formation energy -0.893 eV/atom

### Dy2OsPd
Space group Fm-3m (No. 225), 16 atoms in the conventional cell
Cell: a = 6.824 Å
Dy ×8 at 0.2500 0.2500 0.7500
Os ×4 at 0.0000 0.5000 0.0000
Pd ×4 at 0.0000 0.5000 0.5000
Volume 79.4 Å³ per formula unit, formation energy -0.529 eV/atom
Same arrangement of atoms: Sc2IrZn, MgErCd2, Ni2AlSi, NaAuCd2